Mg14CeHf polymorphs (calculated, machine-learned potential, ±7 meV/atom)

A) Amm2, 373.7 Å³ per formula unit, relative energy 0 meV/atom; a = 10.389 Å, b = 6.258 Å, c = 11.497 Å
   Ce: 2 Hf at 3.13 Å, 10 Mg at 3.24–3.30 Å
   Hf: 2 Ce at 3.13 Å, 10 Mg at 3.13–3.37 Å
   Mg: 8 to 12 Mg at 3.10–3.32 Å, 0 to 2 Hf at 3.13–3.37 Å, 0 to 2 Ce at 3.24–3.30 Å

B) P-6m2, 377.3 Å³ per formula unit, relative energy 14 meV/atom; a = 6.535 Å, c = 10.201 Å
   Ce: 12 Mg at 3.25–3.27 Å
   Hf: 12 Mg at 3.10–3.27 Å
   Mg: 10 to 12 Mg at 3.10–3.42 Å, 0 to 2 Ce at 3.25–3.27 Å, 0 to 2 Hf at 3.10–3.27 Å


Sr2CeHfO6 polymorphs (±6 kJ/mol)

1) Pn-3, 148.3 Å³ per formula unit, relative energy 0.0 kJ/mol; a = 8.402 Å; origin choice 2
   Sr (0.250, 0.250, 0.250): 12 O at 2.96 Å
   Sr (0.750, 0.750, 0.250): 8 O at 2.51–3.05 Å
   Ce (0.500, 0.500, 0.500): 6 O at 2.22 Å
   Hf (0.000, 0.000, 0.000): 6 O at 2.08 Å
   O (0.965, 0.043, 0.242): 1 Hf at 2.08 Å, 1 Ce at 2.22 Å, 3 Sr at 2.51–3.05 Å
2) Fm-3m, 153.1 Å³ per formula unit, relative energy 72.9 kJ/mol; a = 8.492 Å
   Sr (0.750, 0.750, 0.250): 12 O at 3.00 Å
   Ce (0.000, 0.000, 0.000): 6 O at 2.19 Å
   Hf (0.500, 0.000, 0.000): 6 O at 2.06 Å
   O (0.258, 0.000, 0.000): 1 Hf at 2.06 Å, 1 Ce at 2.19 Å, 4 Sr at 3.00 Å


KLaCeHfO6 polymorphs

a) P1, 147.6 Å³ per formula unit, relative energy 18.2 kJ/mol
   K: 12 O at 2.63–3.37 Å
   La: 6 O at 2.41–2.57 Å
   Ce: 6 O at 2.20–2.27 Å
   Hf: 6 O at 2.06–2.12 Å
   O: 1 Hf at 2.06–2.12 Å, 1 Ce at 2.20–2.27 Å, 1 La at 2.41–2.57 Å, 2 K at 2.63–3.37 Å
b) P4_2nm, 148.1 Å³ per formula unit, relative energy 0.0 kJ/mol
   K: 12 O at 2.71–3.38 Å
   La: 8 O at 2.41–2.74 Å
   Ce: 6 O at 2.18–2.29 Å
   Hf: 6 O at 2.05–2.13 Å
   O: 1 Hf at 2.05–2.13 Å, 1 Ce at 2.18–2.29 Å, 1 to 2 La at 2.41–2.74 Å, 2 K at 2.71–3.38 Å


Crystal structure (±3 kJ/mol per atom)

BaCaCeHfO6
Space group F-43m (No. 216), 40 atoms in the conventional cell
Cell: a = 8.513 Å
Ba ×4 at 0.0000 0.0000 0.5000; neighbours 12 O at 3.01 Å
Ca ×4 at 0.0000 0.5000 0.5000; neighbours 12 O at 3.01 Å
Ce ×4 at 0.2500 0.7500 0.2500; neighbours 6 O at 2.19 Å
Hf ×4 at 0.2500 0.2500 0.2500; neighbours 6 O at 2.06 Å
O ×24 at 0.0078 0.2500 0.2500; neighbours 1 Hf at 2.06 Å, 1 Ce at 2.19 Å, 2 Ca at 3.01 Å, 2 Ba at 3.01 Å
Volume 154.2 Å³ per formula unit, formation energy -3336 kJ/mol
Same arrangement of atoms: EuGaSnSbO6, BaCaTbNbO6, BaNdEuSbO6, CaNiEuBiO6